Polymorphs of HoSi2 (computed, machine-learned potential, ±7 meV/atom)

A) P6/mmm, 55.2 Å³ per formula unit, energy above the lowest 11 meV/atom
   Ho: 12 Si at 3.04 Å, 8 Ho at 3.86–4.06 Å
   Si: 3 Si at 2.34 Å, 6 Ho at 3.04 Å

B) I4_1/amd, 55.6 Å³ per formula unit, energy above the lowest 0 meV/atom
   Ho: 12 Si at 3.00–3.15 Å, 8 Ho at 3.89–4.16 Å
   Si: 3 Si at 2.33–2.39 Å, 6 Ho at 3.00–3.15 Å

Polymorphs of HoSn3

1) Amm2, 103.0 Å³ per formula unit, energy above the lowest 63 meV/atom; a = 4.364 Å, b = 4.360 Å, c = 21.656 Å
   Ho (0.000, 0.500, 0.019): 12 Sn at 3.09–3.43 Å, 4 Ho at 4.36 Å
   Ho (0.500, 0.500, 0.290): 9 Sn at 3.13–3.26 Å, 4 Ho at 4.36 Å
   Sn (0.000, 0.500, 0.402): 6 Sn at 3.08–3.42 Å, 4 Ho at 3.25–3.34 Å
   Sn (0.000, 0.000, 0.265): 1 Sn at 2.91 Å, 4 Ho at 3.13 Å
   Sn (0.000, 0.000, 0.131): 7 Sn at 2.91–3.19 Å, 2 Ho at 3.27 Å
   Sn (0.500, 0.000, 0.024): 4 Ho at 3.09 Å, 8 Sn at 3.19–3.42 Å
   Sn (0.500, 0.500, 0.141): 6 Sn at 3.09–3.35 Å, 3 Ho at 3.24–3.43 Å
   Sn (0.500, 0.000, 0.402): 6 Sn at 3.08–3.42 Å, 4 Ho at 3.26–3.34 Å

2) Pm-3m, 99.2 Å³ per formula unit, energy above the lowest 0 meV/atom; a = 4.629 Å
   Ho (0.500, 0.500, 0.500): 12 Sn at 3.27 Å, 6 Ho at 4.63 Å
   Sn (0.000, 0.500, 0.000): 4 Ho at 3.27 Å, 8 Sn at 3.27 Å